Relaxed crystal structures (computed, from a machine-learned potential, ±0.05 eV per atom)

Li4Ni8O9F7
Space group P1 (No. 1), 28 atoms in the conventional cell
Cell: a = 5.557 Å, b = 5.833 Å, c = 10.230 Å, α = 74.79 °, β = 74.46 °, γ = 62.05 °
Li ×1 at 0.8153 0.8450 0.0544; neighbours 1 F at 1.87 Å, 3 O at 1.92–2.03 Å
Li ×1 at 0.6981 0.6459 0.4488; neighbours 2 F at 1.86–1.89 Å, 2 O at 1.97–2.00 Å
Li ×1 at 0.2963 0.3557 0.5527; neighbours 2 F at 1.86 Å, 2 O at 1.94–2.05 Å
Li ×1 at 0.1986 0.1485 0.9479; neighbours 2 F at 1.87 Å, 2 O at 1.95–2.02 Å
Ni ×1 at 0.2445 0.2619 0.2438; neighbours 5 O at 1.87–2.03 Å
Ni ×1 at 0.2504 0.7443 0.2477; neighbours 3 O at 1.82–1.90 Å, 3 F at 1.94–2.07 Å
Ni ×1 at 0.9996 0.9994 0.4990; neighbours 2 O at 1.97 Å, 4 F at 2.02 Å
Ni ×1 at 0.4894 0.5087 0.0036; neighbours 3 O at 1.96–2.00 Å, 3 F at 2.05–2.07 Å
Ni ×1 at 0.2491 0.7514 0.7500; neighbours 4 O at 1.87 Å, 2 F at 2.15–2.17 Å
Ni ×1 at 0.7505 0.2480 0.2489; neighbours 4 O at 1.86–1.89 Å, 2 F at 2.12–2.15 Å
Ni ×1 at 0.7480 0.2518 0.7509; neighbours 2 O at 1.97 Å, 4 F at 2.02–2.05 Å
Ni ×1 at 0.7492 0.7509 0.7502; neighbours 4 O at 1.87 Å, 2 F at 2.14–2.17 Å
O ×1 at 0.1427 0.6304 0.1342; neighbours 3 Ni at 1.82–2.03 Å, 1 Li at 1.92 Å
O ×1 at 0.1184 0.0971 0.1557; neighbours 3 Ni at 1.89–1.91 Å, 1 Li at 2.02 Å
O ×1 at 0.5951 0.1708 0.1354; neighbours 3 Ni at 1.86–2.00 Å, 1 Li at 1.97 Å
O ×1 at 0.6126 0.6175 0.6533; neighbours 3 Ni at 1.88–1.97 Å, 1 Li at 2.00 Å
O ×1 at 0.9066 0.3252 0.3630; neighbours 3 Ni at 1.87–1.97 Å, 1 Li at 1.97 Å
O ×1 at 0.0937 0.6742 0.6350; neighbours 3 Ni at 1.88–1.97 Å, 1 Li at 1.94 Å
O ×1 at 0.3821 0.3982 0.3423; neighbours 3 Ni at 1.88–1.91 Å, 1 Li at 2.05 Å
O ×1 at 0.4040 0.8315 0.8634; neighbours 3 Ni at 1.87–1.98 Å, 1 Li at 1.95 Å
O ×1 at 0.8856 0.8855 0.8465; neighbours 3 Ni at 1.88–1.97 Å, 1 Li at 2.03 Å
F ×1 at 0.1204 0.1345 0.6212; neighbours 1 Li at 1.86 Å, 3 Ni at 2.02–2.17 Å
F ×1 at 0.6360 0.6253 0.1256; neighbours 1 Li at 1.87 Å, 3 Ni at 2.05–2.12 Å
F ×1 at 0.3709 0.8505 0.3733; neighbours 1 Li at 1.89 Å, 2 Ni at 1.94–2.04 Å
F ×1 at 0.6241 0.1344 0.6207; neighbours 1 Li at 1.86 Å, 3 Ni at 2.03–2.17 Å
F ×1 at 0.3753 0.3710 0.8770; neighbours 1 Li at 1.87 Å, 3 Ni at 2.03–2.15 Å
F ×1 at 0.8719 0.8695 0.3777; neighbours 1 Li at 1.86 Å, 3 Ni at 2.02–2.15 Å
F ×1 at 0.8717 0.3728 0.8778; neighbours 1 Li at 1.87 Å, 3 Ni at 2.02–2.14 Å
Volume 278.5 Å³ per formula unit, formation energy −49.81 eV per formula unit

---

SrAl3H7P2O14
Space group Cm (No. 8), 54 atoms in the conventional cell
Cell: a = 11.699 Å, b = 7.019 Å, c = 6.719 Å, β = 122.34 °
Sr ×2 at 0.9830 0.0000 0.9706; neighbours 12 O at 2.56–2.94 Å
Al ×2 at 0.0054 0.0000 0.5005; neighbours 6 O at 1.87–1.98 Å
Al ×4 at 0.2560 0.2528 0.0108; neighbours 6 O at 1.85–1.93 Å
P ×2 at 0.6975 0.0000 0.3192; neighbours 4 O at 1.51–1.55 Å
P ×2 at 0.3098 0.0000 0.6988; neighbours 4 O at 1.52–1.60 Å
H ×2 at 0.6910 0.0000 0.7160; neighbours 1 O at 0.99 Å
H ×4 at 0.4942 0.7967 0.3100; neighbours 1 O at 0.98 Å
H ×4 at 0.5279 0.7948 0.7001; neighbours 1 O at 0.97 Å
H ×2 at 0.3817 0.0000 0.4509; neighbours 1 O at 0.98 Å
H ×2 at 0.2300 0.0000 0.2246; neighbours 1 O at 0.96 Å
O ×2 at 0.8488 0.0000 0.5198; neighbours 1 P at 1.55 Å, 1 Al at 1.90 Å, 1 Sr at 2.56 Å
O ×4 at 0.6712 0.8206 0.1671; neighbours 1 P at 1.55 Å, 1 Al at 1.85 Å, 1 Sr at 2.92 Å
O ×2 at 0.6060 0.0000 0.4147; neighbours 1 P at 1.51 Å
O ×4 at 0.4335 0.6865 0.2647; neighbours 1 H at 0.98 Å, 2 Al at 1.87–1.90 Å, 1 Sr at 2.68 Å
O ×2 at 0.7426 0.0000 0.8898; neighbours 1 H at 0.99 Å, 2 Al at 1.89 Å, 1 Sr at 2.56 Å
O ×4 at 0.5837 0.6816 0.7474; neighbours 1 H at 0.97 Å, 2 Al at 1.89 Å, 1 Sr at 2.67 Å
O ×2 at 0.2723 0.0000 0.1348; neighbours 1 H at 0.96 Å, 2 Al at 1.93 Å, 1 Sr at 2.94 Å
O ×2 at 0.4165 0.0000 0.6198; neighbours 1 H at 0.98 Å, 1 P at 1.60 Å
O ×4 at 0.3405 0.8229 0.8483; neighbours 1 P at 1.52 Å, 1 Al at 1.90 Å, 1 Sr at 2.67 Å
O ×2 at 0.1680 0.0000 0.4804; neighbours 1 P at 1.52 Å, 1 Al at 1.98 Å, 1 Sr at 2.91 Å
Volume 233.0 Å³ per formula unit, formation energy −65.49 eV per formula unit

---

Li2SmCPO7
Space group P2_1/m (No. 11), 24 atoms in the conventional cell
Cell: a = 4.689 Å, b = 6.528 Å, c = 9.921 Å, β = 100.53 °
Li ×4 at 0.2054 0.4925 0.8494; neighbours 4 O at 1.91–2.10 Å
Sm ×2 at 0.7193 0.2500 0.6264; neighbours 7 O at 2.27–2.61 Å
P ×2 at 0.7901 0.7500 0.6169; neighbours 4 O at 1.53–1.55 Å
C ×2 at 0.7102 0.2500 0.9213; neighbours 3 O at 1.27–1.31 Å
O ×2 at 0.3211 0.7500 0.9546; neighbours 1 C at 1.27 Å, 2 Li at 2.00 Å
O ×2 at 0.9594 0.2500 0.8856; neighbours 1 C at 1.28 Å, 2 Li at 2.03 Å, 1 Sm at 2.61 Å
O ×2 at 0.4840 0.2500 0.8219; neighbours 1 C at 1.31 Å, 2 Li at 2.10 Å, 1 Sm at 2.40 Å
O ×4 at 0.9187 0.9412 0.6932; neighbours 1 P at 1.53 Å, 1 Li at 1.91 Å, 1 Sm at 2.27 Å
O ×2 at 0.1692 0.2500 0.5344; neighbours 1 P at 1.55 Å, 2 Sm at 2.45–2.57 Å
O ×2 at 0.4581 0.7500 0.6049; neighbours 1 P at 1.54 Å, 1 Sm at 2.29 Å
Volume 149.3 Å³ per formula unit, formation energy −31.52 eV per formula unit

---

CeYPt4Ge4
Space group P4mm (No. 99), 10 atoms in the conventional cell
Cell: a = 4.267 Å, c = 9.996 Å
Ce ×1 at 0.5000 0.5000 0.2535; neighbours 9 Pt at 3.25–3.71 Å, 9 Ge at 3.25–3.88 Å, 4 Ce at 4.27 Å
Y ×1 at 0.0000 0.0000 0.7509; neighbours 9 Ge at 3.23–3.80 Å, 9 Pt at 3.26–3.76 Å, 4 Y at 4.27 Å
Ge ×2 at 0.0000 0.5000 0.5016; neighbours 4 Pt at 2.46–2.48 Å, 2 Ce at 3.27 Å, 2 Y at 3.28 Å
Ge ×1 at 0.5000 0.5000 0.8653; neighbours 5 Pt at 2.40–2.51 Å, 4 Y at 3.23 Å, 1 Ce at 3.88 Å
Ge ×1 at 0.0000 0.0000 0.1313; neighbours 5 Pt at 2.44–2.52 Å, 4 Ce at 3.25 Å, 1 Y at 3.80 Å
Pt ×1 at 0.5000 0.5000 0.6250; neighbours 5 Ge at 2.40–2.46 Å, 4 Y at 3.27 Å, 1 Ce at 3.71 Å
Pt ×1 at 0.0000 0.0000 0.3750; neighbours 5 Ge at 2.44–2.48 Å, 4 Ce at 3.25 Å, 1 Y at 3.76 Å
Pt ×2 at 0.0000 0.5000 0.9979; neighbours 4 Ge at 2.51 Å, 4 Pt at 3.02 Å, 2 Y at 3.26 Å, 2 Ce at 3.33 Å
Volume 182.0 Å³ per formula unit, formation energy −9.54 eV per formula unit

---

MgMo3WTe4Se2S2
Space group Cm (No. 8), 26 atoms in the conventional cell
Cell: a = 5.802 Å, b = 3.350 Å, c = 29.384 Å, β = 93.78 °
Mg ×2 at 0.5111 0.0000 0.1177; neighbours 1 Se at 2.82 Å, 1 Te at 3.07 Å
Te ×2 at 0.6936 0.0000 0.6714; neighbours 3 Mo at 2.69 Å
Te ×2 at 0.5438 0.0000 0.2225; neighbours 3 Mo at 2.68 Å, 1 Mg at 3.07 Å
Te ×2 at 0.7361 0.0000 0.7987; neighbours 3 Mo at 2.69 Å
Te ×2 at 0.5862 0.0000 0.3498; neighbours 3 Mo at 2.69 Å
Mo ×2 at 0.7941 0.0000 0.9655; neighbours 6 Se at 2.54 Å
Mo ×2 at 0.8815 0.5000 0.7351; neighbours 6 Te at 2.69 Å, 6 Mo at 3.35 Å
Mo ×2 at 0.7316 0.5000 0.2860; neighbours 6 Te at 2.68 Å, 6 Mo at 3.35 Å
W ×2 at 0.6395 0.0000 0.5105; neighbours 6 S at 2.45 Å
Se ×2 at 0.4795 0.0000 0.0215; neighbours 3 Mo at 2.54 Å, 1 Mg at 2.82 Å
Se ×2 at 0.9421 0.5000 0.9095; neighbours 3 Mo at 2.54 Å
S ×2 at 0.8233 0.5000 0.5618; neighbours 3 W at 2.45 Å
S ×2 at 0.7890 0.5000 0.4592; neighbours 3 W at 2.45 Å
Volume 284.9 Å³ per formula unit, formation energy −6.08 eV per formula unit

---

CsLi2Cl3
Space group Immm (No. 71), 12 atoms in the conventional cell
Cell: a = 4.494 Å, b = 5.146 Å, c = 12.190 Å
Cs ×2 at 0.0000 0.5000 0.0000; neighbours 12 Cl at 3.42–4.19 Å
Li ×4 at 0.5000 0.0000 0.8073; neighbours 5 Cl at 2.35–2.61 Å
Cl ×4 at 0.5000 0.5000 0.7712; neighbours 4 Li at 2.44–2.61 Å, 4 Cs at 3.58–4.19 Å
Cl ×2 at 0.0000 0.5000 0.5000; neighbours 2 Li at 2.35 Å, 4 Cs at 3.42 Å
Volume 141.0 Å³ per formula unit, formation energy −13.11 eV per formula unit

---

Mg6HfNbO8
Space group P4/mmm (No. 123), 16 atoms in the conventional cell
Cell: a = 4.350 Å, c = 8.670 Å
Hf ×1 at 0.5000 0.5000 0.5000; neighbours 6 O at 2.09–2.17 Å
Mg ×1 at 0.0000 0.0000 0.0000; neighbours 6 O at 2.16 Å
Mg ×1 at 0.0000 0.0000 0.5000; neighbours 6 O at 2.17 Å
Mg ×4 at 0.5000 0.0000 0.2403; neighbours 6 O at 2.08–2.25 Å
Nb ×1 at 0.5000 0.5000 0.0000; neighbours 6 O at 2.17–2.24 Å
O ×2 at 0.5000 0.5000 0.2584; neighbours 1 Hf at 2.09 Å, 4 Mg at 2.18 Å, 1 Nb at 2.24 Å
O ×2 at 0.0000 0.0000 0.2497; neighbours 6 Mg at 2.16 Å
O ×2 at 0.5000 0.0000 0.0000; neighbours 4 Mg at 2.08–2.17 Å, 2 Nb at 2.17 Å
O ×2 at 0.5000 0.0000 0.5000; neighbours 2 Hf at 2.17 Å, 4 Mg at 2.17–2.25 Å
Volume 164.0 Å³ per formula unit, formation energy −40.34 eV per formula unit
Same arrangement of atoms: Mg6CoNiO8, Mg6CuCrO8, CaMg6NiO8, CaMg6CrO8

---

ZnW2O4
Space group P1 (No. 1), 28 atoms in the conventional cell
Cell: a = 4.957 Å, b = 5.623 Å, c = 11.320 Å, α = 102.97 °, β = 91.89 °, γ = 90.33 °
Zn ×1 at 0.8994 0.6935 0.2467; neighbours 4 O at 2.02–2.06 Å
Zn ×1 at 0.0901 0.1676 0.7524; neighbours 5 O at 2.03–2.15 Å
Zn ×1 at 0.5742 0.7192 0.7518; neighbours 4 O at 1.98–2.13 Å
Zn ×1 at 0.4253 0.2010 0.2561; neighbours 4 O at 2.01–2.07 Å
W ×1 at 0.5590 0.2473 0.5027; neighbours 6 O at 2.09–2.17 Å, 3 W at 2.57–2.62 Å
W ×1 at 0.4577 0.2383 0.9935; neighbours 6 O at 2.10–2.15 Å, 3 W at 2.54–2.65 Å
W ×1 at 0.5424 0.7767 0.4929; neighbours 6 O at 2.09–2.16 Å, 3 W at 2.52–2.62 Å
W ×1 at 0.4420 0.7697 0.0004; neighbours 6 O at 2.10–2.17 Å, 3 W at 2.59–2.65 Å
W ×1 at 0.9838 0.5282 0.5053; neighbours 6 O at 2.10–2.15 Å, 3 W at 2.62–2.64 Å
W ×1 at 0.0088 0.0271 0.0048; neighbours 6 O at 2.08–2.16 Å, 3 W at 2.54–2.63 Å
W ×1 at 0.9901 0.9953 0.5005; neighbours 6 O at 2.08–2.14 Å, 3 W at 2.52–2.64 Å
W ×1 at 0.0214 0.4934 0.0003; neighbours 6 O at 2.09–2.15 Å, 3 W at 2.59–2.63 Å
O ×1 at 0.8842 0.3147 0.6284; neighbours 1 Zn at 2.03 Å, 3 W at 2.09–2.12 Å
O ×1 at 0.8083 0.2009 0.8848; neighbours 1 Zn at 2.06 Å, 3 W at 2.08–2.15 Å
O ×1 at 0.1728 0.7059 0.3840; neighbours 1 Zn at 2.02 Å, 3 W at 2.08–2.16 Å
O ×1 at 0.1378 0.8203 0.1283; neighbours 1 Zn at 2.06 Å, 3 W at 2.10–2.13 Å
O ×1 at 0.1890 0.2164 0.4035; neighbours 1 Zn at 2.06 Å, 3 W at 2.10–2.15 Å
O ×1 at 0.1833 0.3148 0.1346; neighbours 1 Zn at 2.01 Å, 3 W at 2.09–2.14 Å
O ×1 at 0.8364 0.8261 0.6365; neighbours 1 Zn at 2.05 Å, 3 W at 2.12–2.14 Å
O ×1 at 0.7972 0.7176 0.9021; neighbours 1 Zn at 2.00 Å, 3 W at 2.10–2.15 Å
O ×1 at 0.6662 0.4585 0.3722; neighbours 1 Zn at 2.07 Å, 3 W at 2.10–2.17 Å
O ×1 at 0.6586 0.0611 0.1144; neighbours 1 Zn at 2.02 Å, 3 W at 2.10–2.15 Å
O ×1 at 0.3447 0.0559 0.6114; neighbours 1 Zn at 2.06 Å, 3 W at 2.09–2.11 Å
O ×1 at 0.3182 0.4439 0.8702; neighbours 3 W at 2.09–2.15 Å, 1 Zn at 2.10 Å
O ×1 at 0.3690 0.5593 0.6013; neighbours 1 Zn at 1.98 Å, 3 W at 2.10–2.15 Å
O ×1 at 0.2915 0.9475 0.8605; neighbours 3 W at 2.10–2.17 Å, 2 Zn at 2.13–2.15 Å
O ×1 at 0.6858 0.9491 0.3613; neighbours 1 Zn at 2.03 Å, 3 W at 2.09–2.15 Å
O ×1 at 0.6628 0.5509 0.0990; neighbours 1 Zn at 2.02 Å, 3 W at 2.12 Å
Volume 76.8 Å³ per formula unit, formation energy −11.34 eV per formula unit


Relaxed crystal structures (±5 kJ/mol per atom)

CaLaTl2
Space group P4/mmm (No. 123), 4 atoms in the conventional cell
Cell: a = 5.431 Å, c = 3.986 Å
Ca ×1 at 0.5000 0.5000 0.5000; neighbours 8 Tl at 3.37 Å, 4 La at 3.84 Å, 2 Ca at 3.99 Å
La ×1 at 0.0000 0.0000 0.5000; neighbours 8 Tl at 3.37 Å, 4 Ca at 3.84 Å, 2 La at 3.99 Å
Tl ×2 at 0.5000 0.0000 0.0000; neighbours 4 Ca at 3.37 Å, 4 La at 3.37 Å
Volume 117.6 Å³ per formula unit, formation energy -214 kJ/mol

---

Na3Mg2Sn2P3S3O24
Space group P1 (No. 1), 111 atoms in the conventional cell
Cell: a = 8.585 Å, b = 8.586 Å, c = 21.974 Å, α = 89.98 °, β = 89.91 °, γ = 60.03 °
Na: neighbours 6 to 8 O at 2.25–2.93 Å
Mg: neighbours 6 O at 1.93–2.23 Å
Sn: neighbours 6 O at 1.96–2.16 Å
P: neighbours 4 O at 1.48–1.57 Å
S: neighbours 4 O at 1.44–1.50 Å
O: neighbours 0 to 1 P at 1.48–1.57 Å, 0 to 1 Mg at 1.93–2.23 Å, 0 to 2 Na at 2.25–2.93 Å, 0 to 1 Sn at 1.96–2.16 Å, 0 to 1 S at 1.44–1.50 Å
Volume 467.7 Å³ per formula unit, formation energy -8073 kJ/mol